Relaxed crystal structure (calculated, machine-learned potential, ±0.03 eV per atom)

### FeBiO3
Space group P1 (No. 1), 10 atoms in the conventional cell
Cell: a = 4.601 Å, b = 6.048 Å, c = 6.167 Å, α = 110.10 °, β = 105.50 °, γ = 98.87 °
Fe ×1 at 0.9699 0.5176 0.3795; neighbours 5 O at 2.01–2.11 Å
Fe ×1 at 0.3344 0.3465 0.9029; neighbours 4 O at 1.91–2.05 Å
Bi ×1 at 0.5684 0.9726 0.3658; neighbours 3 O at 2.21–2.50 Å
Bi ×1 at 0.9657 0.7935 0.9219; neighbours 3 O at 2.12–2.50 Å
O ×1 at 0.5320 0.3550 0.3843; neighbours 1 O at 1.50 Å, 1 Fe at 2.11 Å, 1 Bi at 2.31 Å
O ×1 at 0.3748 0.0092 0.8111; neighbours 1 O at 1.49 Å, 1 Fe at 1.97 Å, 1 Bi at 2.50 Å
O ×1 at 0.2286 0.8847 0.5389; neighbours 1 O at 1.49 Å, 1 Fe at 2.09 Å, 1 Bi at 2.21 Å
O ×1 at 0.7244 0.6174 0.1182; neighbours 2 Fe at 2.00–2.04 Å, 2 Bi at 2.25–2.50 Å
O ×1 at 0.0872 0.4868 0.7123; neighbours 2 Fe at 1.91–2.06 Å, 1 Bi at 2.12 Å
O ×1 at 0.2287 0.3407 0.2032; neighbours 1 O at 1.50 Å, 2 Fe at 2.01–2.05 Å
Volume 74.7 Å³ per formula unit, formation energy -3.43 eV per formula unit